# Median bond lengths in relaxed crystals (calculated)

bond   neighbours  average length, median (Å)  average length, middle 80% (Å)  crystals  example
Re–Cl  6           2.35                        2.27–2.37                       23        ReSe2Cl12

* * *

# Re2Cl5O4 polymorphs (±1.7 kcal/mol)

A) P-1, 233.8 Å³ per formula unit, relative energy 0.0 kcal/mol; a = 5.419 Å, b = 8.737 Å, c = 10.899 Å, α = 67.7 °, β = 80.9 °, γ = 79.7 °
   Re: 2 to 3 O at 1.66–2.41 Å, 1 to 4 Cl at 2.20–2.30 Å
   Cl: 1 Re at 2.20–2.30 Å
   O: 1 to 2 Re at 1.66–2.41 Å

B) P1, 236.6 Å³ per formula unit, relative energy 0.1 kcal/mol; a = 5.582 Å, b = 5.933 Å, c = 7.745 Å, α = 69.6 °, β = 79.9 °, γ = 84.7 °
   Re: 2 to 3 O at 1.66–2.38 Å, 1 to 4 Cl at 2.20–2.30 Å
   Cl: 1 Re at 2.20–2.30 Å
   O: 1 to 2 Re at 1.66–2.38 Å

* * *

# Mixtures of solids and their lowest-energy products at 0 K

3 ReCl4 + 4 Y ⟶ 3 Re + 4 YCl3
Formation energies (kcal/mol): ReCl4 −81.6; Y 0.0; Re 0.0; YCl3 −243.3.
ΔE = 3×(0.0) + 4×(−243.3) − 3×(−81.6) − 4×(0.0) ≈ −728 ± 9 kcal/mol

LuI3 + TlI3: no products of lower energy found